# Crystal structures (calculated, ±0.03 eV/atom)

### Mg3SiO4
Space group R3m (No. 160), 24 atoms in the conventional cell
Cell: a = 6.253 Å, c = 7.187 Å
Mg ×9 at 0.3452 0.1726 0.6483; neighbours 6 O at 2.15–2.29 Å
Si ×3 at 0.0000 0.0000 0.9809; neighbours 3 O at 1.70 Å
O ×9 at 0.7290 0.8645 0.8603; neighbours 1 Si at 1.70 Å, 4 Mg at 2.16–2.29 Å
O ×3 at 0.0000 0.0000 0.4916; neighbours 6 Mg at 2.15–2.18 Å
Volume 81.2 Å³ per formula unit, formation energy -2.587 eV/atom

---

### Mg3Si2O9
Space group C2/c (No. 15), 112 atoms in the conventional cell
Cell: a = 5.573 Å, b = 9.023 Å, c = 26.708 Å, β = 92.65 °
Mg ×4 at 0.0000 0.9919 0.2500; neighbours 6 O at 1.92–2.05 Å
Mg ×8 at 0.5300 0.8422 0.9994; neighbours 6 O at 1.92–2.19 Å
Mg ×4 at 0.5000 0.8254 0.2500; neighbours 6 O at 1.93–2.04 Å
Mg ×4 at 0.0000 0.6588 0.2500; neighbours 6 O at 1.92–2.05 Å
Mg ×4 at 0.0000 0.0000 0.5000; neighbours 6 O at 2.05–2.26 Å
Si ×8 at 0.1977 0.4956 0.1029; neighbours 4 O at 1.63–1.64 Å
Si ×8 at 0.1969 0.8431 0.6033; neighbours 4 O at 1.61–1.64 Å
O ×8 at 0.2134 0.7962 0.0236; neighbours 1 O at 1.58 Å, 3 Mg at 1.92–2.26 Å
O ×8 at 0.1846 0.8432 0.5420; neighbours 1 Si at 1.63 Å, 3 Mg at 1.98–2.18 Å
O ×8 at 0.5442 0.5713 0.3792; neighbours 2 Si at 1.64 Å
O ×8 at 0.9541 0.5787 0.1206; neighbours 2 Si at 1.64 Å
O ×8 at 0.1851 0.4920 0.2175; neighbours 3 Mg at 1.92–2.04 Å
O ×8 at 0.1854 0.8254 0.2168; neighbours 3 Mg at 1.93–2.05 Å
O ×8 at 0.3142 0.6585 0.2825; neighbours 3 Mg at 1.92–2.04 Å
O ×8 at 0.1963 0.3255 0.1229; neighbours 2 Si at 1.61–1.63 Å
O ×8 at 0.1868 0.4918 0.0420; neighbours 1 Si at 1.63 Å, 3 Mg at 1.95–2.19 Å
Volume 167.7 Å³ per formula unit, formation energy -2.335 eV/atom

---

### Mg2SiO4
Space group Imma (No. 74), 56 atoms in the conventional cell
Cell: a = 5.759 Å, b = 11.446 Å, c = 8.763 Å
Mg ×4 at 0.5000 0.5000 0.5000; neighbours 6 O at 2.10–2.14 Å
Mg ×4 at 0.5000 0.7500 0.0548; neighbours 6 O at 1.83–2.15 Å, 2 Si at 2.26 Å
Mg ×8 at 0.2500 0.3813 0.7500; neighbours 6 O at 2.05–2.23 Å
Si ×8 at 0.5000 0.6101 0.8727; neighbours 4 O at 1.62–1.69 Å, 1 Mg at 2.26 Å
O ×16 at 0.7168 0.1153 0.0034; neighbours 1 Si at 1.66 Å, 3 Mg at 2.05–2.23 Å
O ×8 at 0.0000 0.5086 0.7563; neighbours 1 Si at 1.62 Å, 3 Mg at 2.05–2.14 Å
O ×4 at 0.0000 0.2500 0.7641; neighbours 5 Mg at 1.83–2.08 Å
O ×4 at 0.5000 0.7500 0.8092; neighbours 2 Si at 1.69 Å, 1 Mg at 2.15 Å
Volume 72.2 Å³ per formula unit, formation energy -2.870 eV/atom

---

### Mg7Si2O14
Space group P6_3 (No. 173), 46 atoms in the conventional cell
Cell: a = 7.775 Å, c = 9.628 Å
Mg ×6 at 0.4582 0.3793 0.6179; neighbours 6 O at 1.95–2.23 Å
Mg ×6 at 0.2368 0.2208 0.8843; neighbours 6 O at 1.97–2.29 Å
Mg ×2 at 0.6667 0.3333 0.9188; neighbours 6 O at 1.96–2.04 Å
Si ×2 at 0.3333 0.6667 0.8256; neighbours 4 O at 1.64–1.67 Å
Si ×2 at 0.0000 0.0000 0.5975; neighbours 4 O at 1.63 Å
O ×6 at 0.0243 0.2009 0.0234; neighbours 1 Si at 1.64 Å, 3 Mg at 2.04–2.18 Å
O ×6 at 0.0845 0.4689 0.5058; neighbours 3 Mg at 1.95–1.99 Å
O ×6 at 0.3244 0.4621 0.7714; neighbours 1 Si at 1.64 Å, 2 Mg at 1.97–2.09 Å
O ×6 at 0.4717 0.1892 0.7606; neighbours 4 Mg at 2.04–2.29 Å
O ×2 at 0.3333 0.6667 0.9986; neighbours 1 Si at 1.67 Å, 3 Mg at 2.16 Å
O ×2 at 0.0000 0.0000 0.7663; neighbours 1 Si at 1.63 Å, 3 Mg at 2.11 Å
Volume 252.0 Å³ per formula unit, formation energy -2.417 eV/atom

---

### Mg2SiO4
Space group P2/m (No. 10), 28 atoms in the conventional cell
Cell: a = 4.729 Å, b = 5.970 Å, c = 10.312 Å, β = 90.18 °
Mg ×4 at 0.0067 0.7429 0.2413; neighbours 6 O at 2.01–2.10 Å
Mg ×1 at 0.0000 0.0000 0.0000; neighbours 6 O at 2.06–2.08 Å
Mg ×1 at 0.5000 0.5000 0.0000; neighbours 6 O at 2.21 Å
Mg ×1 at 0.0000 0.0000 0.5000; neighbours 6 O at 2.27–2.30 Å
Mg ×1 at 0.0000 0.5000 0.5000; neighbours 6 O at 1.99–2.10 Å
Si ×2 at 0.4056 0.5000 0.6657; neighbours 4 O at 1.60–1.66 Å
Si ×2 at 0.5775 0.0000 0.8310; neighbours 4 O at 1.60–1.66 Å
O ×4 at 0.7602 0.2842 0.4025; neighbours 1 Si at 1.66 Å, 3 Mg at 1.99–2.27 Å
O ×2 at 0.7439 0.5000 0.6664; neighbours 1 Si at 1.60 Å, 3 Mg at 2.10 Å
O ×2 at 0.7507 0.0000 0.6916; neighbours 1 Si at 1.66 Å, 3 Mg at 2.04–2.30 Å
O ×4 at 0.7220 0.7836 0.9070; neighbours 1 Si at 1.66 Å, 3 Mg at 2.01–2.21 Å
O ×2 at 0.2387 0.0000 0.8334; neighbours 1 Si at 1.60 Å, 3 Mg at 2.06 Å
O ×2 at 0.7305 0.5000 0.1862; neighbours 1 Si at 1.66 Å, 3 Mg at 2.03–2.21 Å
Volume 72.8 Å³ per formula unit, formation energy -3.087 eV/atom

---

### Mg14Si5O24
Space group Pbam (No. 55), 86 atoms in the conventional cell
Cell: a = 10.012 Å, b = 14.128 Å, c = 5.845 Å
Mg ×8 at 0.9189 0.6695 0.7561; neighbours 6 O at 2.04–2.12 Å
Mg ×4 at 0.8209 0.3241 0.0000; neighbours 6 O at 2.01–2.18 Å
Mg ×8 at 0.7467 0.5024 0.7595; neighbours 6 O at 2.02–2.10 Å
Mg ×2 at 0.0000 0.5000 0.5000; neighbours 6 O at 2.10 Å
Mg ×4 at 0.3542 0.3257 0.5000; neighbours 6 O at 1.97–2.21 Å
Mg ×2 at 0.5000 0.5000 0.5000; neighbours 6 O at 2.00–2.13 Å
Si ×4 at 0.9977 0.1248 0.0000; neighbours 4 O at 1.65 Å
Si ×4 at 0.1742 0.1887 0.5000; neighbours 4 O at 1.61–1.64 Å
Si ×2 at 0.0000 0.5000 0.0000; neighbours 6 O at 1.80–1.81 Å
O ×8 at 0.7471 0.2617 0.7184; neighbours 1 Si at 1.63 Å, 3 Mg at 2.01–2.12 Å
O ×8 at 0.5749 0.9264 0.7847; neighbours 1 Si at 1.80 Å, 4 Mg at 2.07–2.18 Å
O ×8 at 0.5787 0.5872 0.7649; neighbours 1 Si at 1.66 Å, 3 Mg at 2.07–2.13 Å
O ×4 at 0.4721 0.7403 0.5000; neighbours 1 Si at 1.64 Å, 3 Mg at 1.97–2.04 Å
O ×4 at 0.1695 0.0750 0.5000; neighbours 1 Si at 1.61 Å, 3 Mg at 2.00–2.02 Å
O ×4 at 0.1721 0.4140 0.5000; neighbours 6 Mg at 2.09–2.21 Å
O ×4 at 0.4960 0.2582 0.0000; neighbours 1 Si at 1.65 Å, 3 Mg at 2.08–2.10 Å
O ×4 at 0.1534 0.0858 0.0000; neighbours 1 Si at 1.65 Å, 3 Mg at 2.10 Å
O ×4 at 0.1465 0.4243 0.0000; neighbours 1 Si at 1.81 Å, 4 Mg at 2.05 Å
Volume 413.4 Å³ per formula unit, formation energy -3.203 eV/atom

---

### Mg7Si8O24
Space group C2/m (No. 12), 78 atoms in the conventional cell
Cell: a = 9.500 Å, b = 18.176 Å, c = 5.241 Å, β = 102.45 °
Mg ×4 at 0.5000 0.2405 0.0000; neighbours 4 O at 1.98–2.08 Å
Mg ×4 at 0.5000 0.3213 0.5000; neighbours 6 O at 2.01–2.10 Å
Mg ×2 at 0.0000 0.0000 0.5000; neighbours 6 O at 2.09–2.26 Å
Mg ×4 at 0.5000 0.4010 0.0000; neighbours 6 O at 1.96–2.12 Å
Si ×8 at 0.2137 0.4157 0.2305; neighbours 4 O at 1.61 Å
Si ×8 at 0.2984 0.1709 0.2783; neighbours 4 O at 1.59–1.64 Å
O ×8 at 0.3498 0.1209 0.0533; neighbours 2 Si at 1.62–1.64 Å
O ×4 at 0.1607 0.5000 0.2360; neighbours 2 Si at 1.62 Å
O ×4 at 0.9305 0.0000 0.8854; neighbours 1 O at 1.58 Å, 3 Mg at 1.96–2.26 Å
O ×8 at 0.1478 0.3676 0.4374; neighbours 2 Si at 1.62 Å
O ×8 at 0.3811 0.2466 0.2665; neighbours 1 Si at 1.59 Å, 2 Mg at 1.98–2.01 Å
O ×8 at 0.3867 0.4110 0.3044; neighbours 1 Si at 1.61 Å, 3 Mg at 2.09–2.12 Å
O ×8 at 0.1233 0.1769 0.2147; neighbours 1 Si at 1.63 Å, 3 Mg at 2.02–2.09 Å
Volume 441.9 Å³ per formula unit, formation energy -3.097 eV/atom

---

### MgSiO3
Space group P2/c (No. 13), 80 atoms in the conventional cell
Cell: a = 18.370 Å, b = 8.740 Å, c = 5.248 Å, β = 91.70 °
Mg ×2 at 0.5000 0.5981 0.2500; neighbours 6 O at 2.01–2.18 Å
Mg ×2 at 0.5000 0.7572 0.7500; neighbours 6 O at 2.01–2.27 Å
Mg ×4 at 0.7495 0.0970 0.2214; neighbours 6 O at 2.00–2.18 Å
Mg ×4 at 0.7513 0.7398 0.2197; neighbours 5 O at 1.99–2.27 Å
Mg ×2 at 0.0000 0.4046 0.7500; neighbours 6 O at 2.00–2.16 Å
Mg ×2 at 0.0000 0.7616 0.7500; neighbours 6 O at 2.03–2.31 Å
Si ×4 at 0.3963 0.0890 0.9510; neighbours 4 O at 1.58–1.66 Å
Si ×4 at 0.3514 0.5889 0.8962; neighbours 4 O at 1.59–1.66 Å
Si ×4 at 0.8967 0.0910 0.9222; neighbours 4 O at 1.59–1.66 Å
Si ×4 at 0.8526 0.4093 0.4173; neighbours 4 O at 1.58–1.67 Å
O ×4 at 0.3086 0.0909 0.9468; neighbours 1 Si at 1.61 Å, 3 Mg at 2.03–2.14 Å
O ×4 at 0.4396 0.2443 0.9244; neighbours 1 Si at 1.58 Å, 2 Mg at 2.01 Å
O ×4 at 0.4238 0.9622 0.7435; neighbours 2 Si at 1.64–1.66 Å, 1 Mg at 2.27 Å
O ×4 at 0.4394 0.5908 0.9112; neighbours 1 Si at 1.62 Å, 3 Mg at 2.03–2.18 Å
O ×4 at 0.3100 0.7417 0.9730; neighbours 1 Si at 1.59 Å, 2 Mg at 1.99–2.04 Å
O ×4 at 0.3238 0.4599 0.1046; neighbours 2 Si at 1.65 Å
O ×4 at 0.8093 0.0924 0.8999; neighbours 1 Si at 1.61 Å, 3 Mg at 2.03–2.18 Å
O ×4 at 0.9384 0.2501 0.9222; neighbours 1 Si at 1.59 Å, 2 Mg at 2.00–2.03 Å
O ×4 at 0.9260 0.0259 0.2032; neighbours 2 Si at 1.64–1.66 Å, 1 Mg at 2.31 Å
O ×4 at 0.9401 0.4092 0.4138; neighbours 1 Si at 1.61 Å, 3 Mg at 2.05–2.16 Å
O ×4 at 0.8131 0.2483 0.4057; neighbours 1 Si at 1.58 Å, 2 Mg at 2.00–2.03 Å
O ×4 at 0.8221 0.4716 0.6949; neighbours 2 Si at 1.65–1.67 Å, 1 Mg at 2.27 Å
Volume 52.6 Å³ per formula unit, formation energy -3.224 eV/atom

Mg3SiO6
Space group Pnma (No. 62), 40 atoms in the conventional cell
Cell: a = 10.268 Å, b = 8.866 Å, c = 4.728 Å
Mg ×4 at 0.9072 0.2500 0.4888; neighbours 6 O at 2.02–2.21 Å
Mg ×8 at 0.6361 0.0728 0.5041; neighbours 6 O at 2.00–2.14 Å
Si ×4 at 0.7219 0.2500 0.0703; neighbours 4 O at 1.61–1.64 Å
O ×8 at 0.7049 0.6056 0.7174; neighbours 1 Si at 1.64 Å, 3 Mg at 2.00–2.15 Å
O ×8 at 0.9646 0.0844 0.7647; neighbours 3 Mg at 2.05–2.08 Å
O ×4 at 0.7229 0.2500 0.7301; neighbours 1 Si at 1.61 Å, 3 Mg at 2.10–2.21 Å
O ×4 at 0.5784 0.2500 0.2222; neighbours 1 Si at 1.64 Å, 3 Mg at 2.02–2.14 Å
Volume 107.6 Å³ per formula unit, formation energy −2.659 eV/atom

---

MgSiO3
Space group C2 (No. 5), 320 atoms in the conventional cell
Cell: a = 16.186 Å, b = 11.384 Å, c = 16.145 Å, β = 90.02 °
Mg: neighbours 6 to 8 O at 1.96–2.59 Å
Si: neighbours 4 to 6 O at 1.59–1.81 Å
O: neighbours 1 to 2 Si at 1.59–1.81 Å, 1 to 3 Mg at 1.96–2.59 Å
Volume 46.5 Å³ per formula unit, formation energy −3.141 eV/atom